# Crystal structure (computed, machine-learned potential, ±0.05 eV per atom)

LiH2ClO
Space group Cmcm (No. 63), 40 atoms in the conventional cell
Cell: a = 7.536 Å, b = 7.638 Å, c = 7.546 Å
Li ×4 at 0.5000 0.0000 0.0000
Li ×4 at 0.5000 0.6793 0.7500
H ×16 at 0.3992 0.6860 0.0695
Cl ×8 at 0.2617 0.0234 0.2500
O ×8 at 0.5000 0.2647 0.5060
Volume 54.3 Å³ per formula unit, formation energy -7.70 eV per formula unit


# Crystal structure (±0.03 eV per atom)

### Mg3Cr6Fe4O24
Space group P-1 (No. 2), 37 atoms in the conventional cell
Cell: a = 6.642 Å, b = 7.995 Å, c = 9.642 Å, α = 105.20 °, β = 106.45 °, γ = 102.70 °
Mg ×1 at 0.0000 0.5000 0.5000; neighbours 6 O at 2.04–2.35 Å
Mg ×2 at 0.2693 0.2933 0.7815; neighbours 5 O at 2.00–2.09 Å
Cr ×2 at 0.7757 0.3438 0.7247; neighbours 4 O at 1.68–1.78 Å
Cr ×2 at 0.8897 0.8980 0.6666; neighbours 4 O at 1.62–1.75 Å
Cr ×2 at 0.4000 0.7341 0.8734; neighbours 4 O at 1.62–1.69 Å
Fe ×2 at 0.3713 0.9602 0.6043; neighbours 6 O at 1.95–2.04 Å
Fe ×2 at 0.0530 0.2187 0.0175; neighbours 6 O at 1.88–2.11 Å
O ×2 at 0.8521 0.6891 0.5655; neighbours 1 Cr at 1.62 Å, 1 Mg at 2.04 Å
O ×2 at 0.2576 0.5289 0.7368; neighbours 1 Cr at 1.67 Å, 2 Mg at 2.05–2.35 Å
O ×2 at 0.7867 0.2989 0.5369; neighbours 1 Cr at 1.78 Å, 1 Fe at 2.00 Å, 1 Mg at 2.07 Å
O ×2 at 0.6683 0.9699 0.5841; neighbours 1 Cr at 1.75 Å, 2 Fe at 2.00–2.02 Å
O ×2 at 0.6329 0.7308 0.0004; neighbours 1 Cr at 1.69 Å, 1 Mg at 2.09 Å, 1 Fe at 2.10 Å
O ×2 at 0.4791 0.7672 0.2724; neighbours 1 Cr at 1.74 Å, 1 Mg at 2.00 Å, 1 Fe at 2.04 Å
O ×2 at 0.1279 0.0271 0.6542; neighbours 1 Cr at 1.74 Å, 1 Fe at 1.95 Å, 1 Mg at 2.00 Å
O ×2 at 0.0695 0.0514 0.1415; neighbours 1 Cr at 1.71 Å, 2 Fe at 2.02–2.11 Å
O ×2 at 0.5425 0.1211 0.2123; neighbours 1 Cr at 1.63 Å, 1 Fe at 2.02 Å
O ×2 at 0.1820 0.4315 0.1939; neighbours 1 Cr at 1.68 Å, 1 Fe at 1.88 Å
O ×2 at 0.9978 0.2975 0.8417; neighbours 1 Cr at 1.76 Å, 1 Fe at 1.93 Å, 1 Mg at 2.05 Å
O ×2 at 0.2476 0.7934 0.9704; neighbours 1 Cr at 1.62 Å, 1 Fe at 2.02 Å
Volume 449.3 Å³ per formula unit, formation energy -70.88 eV per formula unit